## Crystal structure (calculated, machine-learned potential, ±0.03 eV/atom)

### Li3Mn3P4O16
Space group P1 (No. 1), 78 atoms in the conventional cell
Cell: a = 7.929 Å, b = 8.804 Å, c = 13.048 Å, α = 93.19 °, β = 90.34 °, γ = 90.12 °
Li: neighbours 4 to 6 O at 1.89–2.39 Å
Mn: neighbours 5 O at 1.88–2.21 Å
P: neighbours 4 O at 1.48–1.63 Å
O: neighbours 1 P at 1.48–1.63 Å, 0 to 2 Mn at 1.88–2.21 Å, 0 to 2 Li at 1.89–2.39 Å
Volume 303.1 Å³ per formula unit, formation energy -2.412 eV/atom